## Crystal structures (calculated, from a machine-learned potential, ±5 kJ/mol per atom)

Li2MgHg
Space group F-43m (No. 216), 16 atoms in the conventional cell
Cell: a = 6.592 Å
Li ×4 at 0.0000 0.0000 0.5000; neighbours 4 Li at 2.85 Å, 4 Mg at 2.85 Å
Li ×4 at 0.2500 0.2500 0.7500; neighbours 4 Li at 2.85 Å, 4 Hg at 2.85 Å, 6 Mg at 3.30 Å
Mg ×4 at 0.2500 0.7500 0.7500; neighbours 10 Li at 2.85–3.30 Å, 4 Hg at 2.85 Å
Hg ×4 at 0.5000 0.5000 0.0000; neighbours 4 Mg at 2.85 Å, 4 Li at 2.85 Å
Volume 71.6 Å³ per formula unit, formation energy −119 kJ/mol

LiMgHg2
Space group P4/mmm (No. 123), 4 atoms in the conventional cell
Cell: a = 4.708 Å, c = 3.374 Å
Li ×1 at 0.0000 0.0000 0.0000; neighbours 8 Hg at 2.90 Å, 4 Mg at 3.33 Å
Mg ×1 at 0.5000 0.5000 0.0000; neighbours 8 Hg at 2.90 Å, 4 Li at 3.33 Å, 2 Mg at 3.37 Å
Hg ×2 at 0.5000 0.0000 0.5000; neighbours 4 Mg at 2.90 Å, 4 Li at 2.90 Å
Volume 74.8 Å³ per formula unit, formation energy −141 kJ/mol